Crystal structures (calculated, ±0.7 kcal/mol per atom)

### Cs4Ga2Se5
Space group P-1 (No. 2), 22 atoms in the conventional cell
Cell: a = 7.802 Å, b = 9.336 Å, c = 11.126 Å, α = 75.61 °, β = 86.87 °, γ = 80.51 °
Cs ×2; neighbours 6 Se at 3.51–4.70 Å
Cs ×2; neighbours 8 Se at 3.50–4.16 Å
Cs ×2; neighbours 7 Se at 3.35–4.16 Å
Cs ×2; neighbours 8 Se at 3.45–4.19 Å
Ga ×2; neighbours 4 Se at 2.38–2.44 Å
Ga ×2; neighbours 4 Se at 2.35–2.52 Å
Se ×2; neighbours 2 Ga at 2.38–2.49 Å, 6 Cs at 3.69–4.13 Å
Se ×2; neighbours 2 Ga at 2.43–2.44 Å, 5 Cs at 3.59–4.70 Å
Se ×2; neighbours 1 Ga at 2.35 Å, 6 Cs at 3.35–3.76 Å
Se ×2; neighbours 1 Ga at 2.36 Å, 6 Cs at 3.50–3.72 Å
Se ×2; neighbours 2 Ga at 2.40–2.52 Å, 6 Cs at 3.51–4.19 Å
Volume 387.1 Å³ per formula unit, formation energy -322 kcal/mol

---

### Cs5Ga3Se7
Space group C2/m (No. 12), 60 atoms in the conventional cell
Cell: a = 18.080 Å, b = 12.719 Å, c = 9.623 Å, β = 108.71 °
Cs ×8; neighbours 8 Se at 3.47–4.30 Å
Cs ×4; neighbours 8 Se at 3.62–4.08 Å
Cs ×4; neighbours 8 Se at 3.39–4.03 Å
Cs ×4; neighbours 5 Se at 3.48–3.59 Å
Ga ×4; neighbours 4 Se at 2.39–2.44 Å
Ga ×4; neighbours 4 Se at 2.41 Å
Ga ×4; neighbours 4 Se at 2.36–2.49 Å
Se ×8; neighbours 2 Ga at 2.42–2.44 Å, 4 Cs at 3.62–3.79 Å
Se ×4; neighbours 2 Ga at 2.39–2.49 Å, 6 Cs at 3.91–4.06 Å
Se ×4; neighbours 2 Ga at 2.41 Å, 6 Cs at 3.85–4.08 Å
Se ×4; neighbours 2 Ga at 2.39–2.49 Å, 5 Cs at 3.48–4.30 Å
Se ×8; neighbours 1 Ga at 2.36 Å, 6 Cs at 3.39–3.71 Å
Volume 524.0 Å³ per formula unit, formation energy -432 kcal/mol